Crystal structures (calculated, ±3 kJ/mol per atom)

Sr7CaMnFe7O24
Space group R3m (No. 160), 120 atoms in the conventional cell
Cell: a = 10.776 Å, c = 13.199 Å
Sr ×9 at 0.6673 0.8336 0.5832
Sr ×9 at 0.8337 0.6674 0.4169
Sr ×3 at 0.0000 0.0000 0.2505
Ca ×3 at 0.0000 0.0000 0.7483
Mn ×3 at 0.0000 0.0000 0.5006
Fe ×9 at 0.1661 0.3323 0.8331
Fe ×9 at 0.3325 0.1663 0.6668
Fe ×3 at 0.0000 0.0000 0.9993
O ×9 at 0.0828 0.1656 0.9151
O ×18 at 0.2470 0.9984 0.7508
O ×9 at 0.9178 0.8355 0.5849
O ×9 at 0.2496 0.4992 0.7497
O ×18 at 0.4168 0.3349 0.5825
O ×9 at 0.0833 0.1666 0.4174
Volume 442.5 Å³ per formula unit, formation energy -8792 kJ/mol
Same arrangement of atoms: La7SmTiV7O24, Sr7CaMnTi7O24, BaSr7CoFe7O24, Sr7CaCoFe7O24

---

Sr2Ca6Mn5Fe3O20
Space group P1 (No. 1), 144 atoms in the conventional cell
Cell: a = 10.762 Å, b = 10.952 Å, c = 17.065 Å, α = 71.36 °, β = 71.72 °, γ = 89.99 °
Sr: neighbours 9 O at 2.41–3.05 Å
Ca: neighbours 8 to 9 O at 2.28–3.15 Å
Mn: neighbours 4 to 6 O at 1.82–2.08 Å
Fe: neighbours 6 O at 1.90–2.24 Å
O: neighbours 0 to 2 Mn at 1.82–2.08 Å, 0 to 4 Ca at 2.28–3.15 Å, 0 to 3 Sr at 2.41–3.05 Å, 0 to 2 Fe at 1.90–2.24 Å
Volume 449.6 Å³ per formula unit, formation energy -8715 kJ/mol

---

Sr3CaMn2FeO10
Space group I4mm (No. 107), 34 atoms in the conventional cell
Cell: a = 3.782 Å, c = 27.306 Å
Sr ×2 at 0.0000 0.0000 0.4305
Sr ×2 at 0.5000 0.5000 0.0694
Sr ×2 at 0.0000 0.0000 0.2966
Ca ×2 at 0.5000 0.5000 0.2005
Mn ×2 at 0.5000 0.5000 0.3584
Mn ×2 at 0.0000 0.0000 0.1415
Fe ×2 at 0.5000 0.5000 0.5000
O ×4 at 0.0000 0.5000 0.3605
O ×4 at 0.5000 0.0000 0.1414
O ×2 at 0.5000 0.5000 0.4301
O ×2 at 0.0000 0.0000 0.0702
O ×2 at 0.5000 0.5000 0.2885
O ×2 at 0.0000 0.0000 0.2095
O ×4 at 0.0000 0.5000 0.0002
Volume 195.3 Å³ per formula unit, formation energy -4161 kJ/mol